Crystal structures (calculated, ±0.05 eV/atom)

### NdPdTl
Space group P-62m (No. 189), 9 atoms in the conventional cell
Cell: a = 7.762 Å, c = 3.904 Å
Nd ×3 at 0.5946 0.0000 0.5000; neighbours 5 Pd at 3.06–3.15 Å, 6 Tl at 3.24–3.38 Å, 6 Nd at 3.90–4.08 Å
Tl ×3 at 0.2618 0.0000 0.0000; neighbours 4 Pd at 2.82–2.91 Å, 6 Nd at 3.24–3.38 Å, 2 Tl at 3.52 Å
Pd ×2 at 0.3333 0.6667 0.0000; neighbours 3 Tl at 2.91 Å, 6 Nd at 3.06 Å
Pd ×1 at 0.0000 0.0000 0.5000; neighbours 6 Tl at 2.82 Å, 3 Nd at 3.15 Å
Volume 67.9 Å³ per formula unit, formation energy -0.815 eV/atom

### NdPdZn
Space group P-62m (No. 189), 9 atoms in the conventional cell
Cell: a = 7.304 Å, c = 3.973 Å
Nd ×3 at 0.4108 0.4108 0.0000; neighbours 5 Pd at 2.97–3.00 Å, 6 Zn at 3.22–3.28 Å, 6 Nd at 3.82–3.97 Å
Zn ×3 at 0.7581 0.7581 0.5000; neighbours 4 Pd at 2.66–2.83 Å, 6 Nd at 3.22–3.28 Å
Pd ×1 at 0.0000 0.0000 0.0000; neighbours 6 Zn at 2.66 Å, 3 Nd at 3.00 Å
Pd ×2 at 0.6667 0.3333 0.5000; neighbours 3 Zn at 2.83 Å, 6 Nd at 2.97 Å
Volume 61.2 Å³ per formula unit, formation energy -0.729 eV/atom

### Nd6Pd13Zn4
Space group Im-3m (No. 229), 46 atoms in the conventional cell
Cell: a = 9.529 Å
Nd ×12 at 0.5000 0.5000 0.1967; neighbours 9 Pd at 2.89–3.17 Å, 4 Zn at 3.41 Å, 5 Nd at 3.75–4.09 Å
Zn ×8 at 0.7500 0.7500 0.2500; neighbours 6 Pd at 2.62 Å, 6 Nd at 3.41 Å
Pd ×24 at 0.8310 0.8310 0.5000; neighbours 2 Zn at 2.62 Å, 6 Pd at 2.75–3.22 Å, 4 Nd at 2.95–3.17 Å
Pd ×2 at 0.0000 0.0000 0.0000; neighbours 6 Nd at 2.89 Å
Volume 432.6 Å³ per formula unit, formation energy -0.845 eV/atom

### PmNd3
Space group I4/mmm (No. 139), 8 atoms in the conventional cell
Cell: a = 5.080 Å, c = 10.142 Å
Pm ×2 at 0.0000 0.0000 0.0000; neighbours 12 Nd at 3.59 Å
Nd ×4 at 0.0000 0.5000 0.2500; neighbours 8 Nd at 3.59 Å, 4 Pm at 3.59 Å
Nd ×2 at 0.0000 0.0000 0.5000; neighbours 8 Nd at 3.59 Å, 4 Pm at 3.59 Å
Volume 130.9 Å³ per formula unit, formation energy 0.015 eV/atom

### PmNd3
Space group Pm-3m (No. 221), 4 atoms in the conventional cell
Cell: a = 5.074 Å
Pm ×1 at 0.0000 0.0000 0.0000; neighbours 12 Nd at 3.59 Å
Nd ×3 at 0.0000 0.5000 0.5000; neighbours 8 Nd at 3.59 Å, 4 Pm at 3.59 Å
Volume 130.6 Å³ per formula unit, formation energy 0.015 eV/atom

### PmNdTl2
Space group Fm-3m (No. 225), 16 atoms in the conventional cell
Cell: a = 7.650 Å
Pm ×4 at 0.5000 0.5000 0.5000; neighbours 8 Tl at 3.31 Å, 6 Nd at 3.83 Å
Nd ×4 at 0.0000 0.5000 0.5000; neighbours 8 Tl at 3.31 Å, 6 Pm at 3.83 Å
Tl ×8 at 0.2500 0.2500 0.7500; neighbours 4 Nd at 3.31 Å, 4 Pm at 3.31 Å
Volume 111.9 Å³ per formula unit, formation energy -0.573 eV/atom

### PrNd
Space group P6_3/mmc (No. 194), 4 atoms in the conventional cell
Cell: a = 3.614 Å, c = 11.710 Å
Pr ×2 at 0.0000 0.0000 0.0000; neighbours 6 Nd at 3.59 Å, 6 Pr at 3.61 Å
Nd ×2 at 0.3333 0.6667 0.7500; neighbours 6 Pr at 3.59 Å, 6 Nd at 3.61 Å
Volume 66.2 Å³ per formula unit, formation energy 0.001 eV/atom

### PrNdSb2
Space group R-3m (No. 166), 12 atoms in the conventional cell
Cell: a = 4.469 Å, c = 21.888 Å
Pr ×3 at 0.3333 0.6667 0.1667; neighbours 6 Sb at 3.17 Å, 6 Nd at 4.47 Å, 6 Pr at 4.47 Å
Nd ×3 at 0.6667 0.3333 0.3333; neighbours 6 Sb at 3.15 Å, 6 Pr at 4.47 Å, 6 Nd at 4.47 Å
Sb ×6 at 0.6667 0.3333 0.0828; neighbours 3 Nd at 3.15 Å, 3 Pr at 3.17 Å
Volume 126.2 Å³ per formula unit, formation energy -1.418 eV/atom